## Crystal structure (calculated, ±3 kJ/mol per atom)

### AlF3
Space group P1 (No. 1), 100 atoms in the conventional cell
Cell: a = 9.656 Å, b = 10.668 Å, c = 11.110 Å, α = 92.93 °, β = 92.56 °, γ = 90.22 °
Al: neighbours 4 to 6 F at 1.65–2.11 Å
F: neighbours 1 to 2 Al at 1.65–2.11 Å
Volume 45.7 Å³ per formula unit, formation energy -1438 kJ/mol